## Relaxed crystal structures (computed, ±1.2 kcal/mol per atom)

Mo4P3
Space group Pnma (No. 62), 56 atoms in the conventional cell
Cell: a = 12.438 Å, b = 3.129 Å, c = 20.458 Å
Mo ×4 at 0.2027 0.7500 0.1126
Mo ×4 at 0.4905 0.7500 0.6722
Mo ×4 at 0.0955 0.2500 0.5321
Mo ×4 at 0.3999 0.2500 0.4726
Mo ×4 at 0.2974 0.2500 0.9155
Mo ×4 at 0.1199 0.2500 0.3101
Mo ×4 at 0.3852 0.2500 0.1497
Mo ×4 at 0.1934 0.2500 0.7733
P ×4 at 0.1999 0.2500 0.2045
P ×4 at 0.0161 0.2500 0.7267
P ×4 at 0.0401 0.2500 0.4188
P ×4 at 0.3211 0.2500 0.3630
P ×4 at 0.4819 0.2500 0.5807
P ×4 at 0.2454 0.2500 0.0270
Volume 99.5 Å³ per formula unit, formation energy -93 kcal/mol

---

Li5V3P8O29
Space group P1 (No. 1), 90 atoms in the conventional cell
Cell: a = 9.555 Å, b = 9.575 Å, c = 13.984 Å, α = 89.48 °, β = 88.73 °, γ = 60.22 °
Li: neighbours 3 to 5 O at 1.81–2.49 Å
V: neighbours 6 O at 1.75–2.03 Å
P: neighbours 4 O at 1.46–1.62 Å
O: neighbours 1 to 2 P at 1.46–1.62 Å, 0 to 2 Li at 1.81–2.49 Å, 0 to 1 V at 1.75–2.03 Å
Volume 555.1 Å³ per formula unit, formation energy -2569 kcal/mol

---

NaHf3NbP6O24
Space group P3 (No. 143), 105 atoms in the conventional cell
Cell: a = 8.758 Å, c = 22.434 Å
Na ×1 at 0.6667 0.3333 0.0005
Na ×1 at 0.3333 0.6667 0.8333
Na ×1 at 0.3333 0.6667 0.3335
Hf ×1 at 0.6667 0.3333 0.3622
Hf ×1 at 0.6667 0.3333 0.8578
Hf ×1 at 0.3333 0.6667 0.6866
Hf ×1 at 0.3333 0.6667 0.1885
Hf ×1 at 0.3333 0.6667 0.9778
Hf ×1 at 0.3333 0.6667 0.4787
Hf ×1 at 0.0000 0.0000 0.0245
Hf ×1 at 0.0000 0.0000 0.3045
Hf ×1 at 0.0000 0.0000 0.8075
Nb ×1 at 0.6667 0.3333 0.6453
Nb ×1 at 0.6667 0.3333 0.1470
Nb ×1 at 0.0000 0.0000 0.5212
P ×3 at 0.9541 0.3402 0.2525
P ×3 at 0.9558 0.6174 0.7508
P ×3 at 0.6253 0.6666 0.5828
P ×3 at 0.6192 0.9607 0.0835
P ×3 at 0.2873 0.9980 0.9163
P ×3 at 0.2784 0.2871 0.4144
O ×3 at 0.8700 0.3706 0.3066
O ×3 at 0.8698 0.5089 0.8061
O ×3 at 0.4803 0.3225 0.6956
O ×3 at 0.4859 0.1513 0.1956
O ×3 at 0.5457 0.7061 0.6365
O ×3 at 0.5291 0.8553 0.1391
O ×3 at 0.1208 0.6237 0.0288
O ×3 at 0.1222 0.4906 0.5285
O ×3 at 0.1959 0.0111 0.9719
O ×3 at 0.1804 0.1806 0.4707
O ×3 at 0.7955 0.9614 0.3598
O ×3 at 0.8024 0.8140 0.8601
O ×3 at 0.7097 0.1625 0.4114
O ×3 at 0.6881 0.5274 0.9150
O ×3 at 0.6458 0.5053 0.5952
O ×3 at 0.6465 0.1490 0.0909
O ×3 at 0.3674 0.5037 0.7442
O ×3 at 0.3513 0.8580 0.2472
O ×3 at 0.3035 0.8317 0.9189
O ×3 at 0.3088 0.4738 0.4206
O ×3 at 0.0234 0.8208 0.0763
O ×3 at 0.0123 0.1894 0.5711
O ×3 at 0.9517 0.1665 0.2549
O ×3 at 0.9729 0.7972 0.7540
Volume 496.8 Å³ per formula unit, formation energy -2406 kcal/mol
Same arrangement of atoms: NaSn3TaP6O24, NaTi3TaP6O24